# Crystal structures (calculated, ±0.05 eV/atom)

### Ca3N2
Space group Cm (No. 8), 10 atoms in the conventional cell
Cell: a = 11.794 Å, b = 4.732 Å, c = 3.870 Å, β = 91.33 °
Ca ×2 at 0.5141 0.5000 0.4925; neighbours 4 N at 2.42–2.52 Å
Ca ×2 at 0.5831 0.0000 0.9997; neighbours 4 N at 2.33–2.49 Å
Ca ×2 at 0.2797 0.0000 0.5110; neighbours 3 N at 2.28–2.47 Å
N ×2 at 0.6501 0.5000 0.0036; neighbours 6 Ca at 2.46–2.52 Å
N ×2 at 0.4724 0.0000 0.4932; neighbours 5 Ca at 2.28–2.42 Å
Volume 108.0 Å³ per formula unit, formation energy -0.704 eV/atom

### MgBi2O4
Space group P1 (No. 1), 28 atoms in the conventional cell
Cell: a = 3.642 Å, b = 9.111 Å, c = 12.712 Å, α = 89.84 °, β = 89.52 °, γ = 89.93 °
Mg ×1 at 0.7470 0.2963 0.8046; neighbours 4 O at 1.95–2.02 Å
Mg ×1 at 0.2454 0.7037 0.1958; neighbours 4 O at 1.96–2.03 Å
Mg ×1 at 0.7598 0.7969 0.6961; neighbours 4 O at 1.95–2.01 Å
Mg ×1 at 0.2459 0.2034 0.3040; neighbours 4 O at 1.95–2.02 Å
Bi ×1 at 0.1956 0.4638 0.6211; neighbours 5 O at 2.06–2.82 Å
Bi ×1 at 0.8042 0.0379 0.1194; neighbours 5 O at 2.06–2.84 Å
Bi ×1 at 0.3174 0.9631 0.8808; neighbours 5 O at 2.07–2.87 Å
Bi ×1 at 0.7859 0.5364 0.3788; neighbours 5 O at 2.06–2.78 Å
Bi ×1 at 0.3082 0.5907 0.8978; neighbours 6 O at 2.17–2.78 Å
Bi ×1 at 0.8042 0.4097 0.1021; neighbours 6 O at 2.17–2.81 Å
Bi ×1 at 0.1913 0.0915 0.6027; neighbours 6 O at 2.17–2.78 Å
Bi ×1 at 0.8087 0.9086 0.3968; neighbours 6 O at 2.17–2.82 Å
O ×1 at 0.7763 0.9254 0.5670; neighbours 1 Mg at 2.01 Å, 3 Bi at 2.17–2.65 Å
O ×1 at 0.2235 0.0743 0.4329; neighbours 1 Mg at 2.02 Å, 3 Bi at 2.17–2.65 Å
O ×1 at 0.7277 0.4256 0.9337; neighbours 1 Mg at 2.02 Å, 3 Bi at 2.17–2.63 Å
O ×1 at 0.2247 0.5746 0.0663; neighbours 1 Mg at 2.03 Å, 3 Bi at 2.17–2.63 Å
O ×1 at 0.2301 0.9183 0.1897; neighbours 1 Mg at 1.96 Å, 2 Bi at 2.10–2.52 Å
O ×1 at 0.7549 0.0821 0.8132; neighbours 1 Mg at 1.95 Å, 2 Bi at 2.10–2.48 Å
O ×1 at 0.2278 0.4174 0.3115; neighbours 1 Mg at 1.95 Å, 2 Bi at 2.12–2.47 Å
O ×1 at 0.7519 0.5830 0.6871; neighbours 1 Mg at 1.95 Å, 2 Bi at 2.11–2.46 Å
O ×1 at 0.1883 0.7232 0.4062; neighbours 4 Bi at 2.18–2.82 Å
O ×1 at 0.8023 0.2746 0.5936; neighbours 4 Bi at 2.19–2.82 Å
O ×1 at 0.1894 0.2250 0.0881; neighbours 4 Bi at 2.20–2.84 Å
O ×1 at 0.6971 0.7732 0.9110; neighbours 4 Bi at 2.19–2.87 Å
O ×1 at 0.7416 0.6447 0.2371; neighbours 2 Mg at 1.96–1.98 Å, 2 Bi at 2.06–2.76 Å
O ×1 at 0.2494 0.3553 0.7625; neighbours 2 Mg at 1.97 Å, 2 Bi at 2.06–2.76 Å
O ×1 at 0.2571 0.8545 0.7396; neighbours 2 Mg at 1.97 Å, 2 Bi at 2.07–2.78 Å
O ×1 at 0.7443 0.1469 0.2605; neighbours 2 Mg at 1.96–1.98 Å, 2 Bi at 2.06–2.79 Å
Volume 105.4 Å³ per formula unit, formation energy -1.645 eV/atom

### Sn2N2O
Space group P1 (No. 1), 40 atoms in the conventional cell
Cell: a = 8.637 Å, b = 8.694 Å, c = 8.710 Å, α = 109.52 °, β = 109.38 °, γ = 109.28 °
Sn ×1 at 0.9953 0.4964 0.0020; neighbours 2 N at 2.09 Å, 4 O at 2.09–2.13 Å
Sn ×1 at 0.5397 0.7559 0.2879; neighbours 3 O at 2.08–2.34 Å, 3 N at 2.12 Å
Sn ×1 at 0.2437 0.2092 0.9587; neighbours 3 O at 2.05–2.20 Å, 3 N at 2.15–2.19 Å
Sn ×1 at 0.2479 0.7177 0.4712; neighbours 4 N at 2.06–2.12 Å, 2 O at 2.33–2.42 Å
Sn ×1 at 0.9567 0.2440 0.2144; neighbours 4 N at 2.08–2.17 Å, 2 O at 2.13–2.24 Å
Sn ×1 at 0.2894 0.5335 0.7539; neighbours 3 N at 2.07–2.14 Å, 3 O at 2.11–2.22 Å
Sn ×1 at 0.9984 0.0001 0.4990; neighbours 6 N at 2.17–2.24 Å
Sn ×1 at 0.2202 0.9805 0.2555; neighbours 4 N at 2.06–2.17 Å, 2 O at 2.26–2.30 Å
Sn ×1 at 0.5123 0.5080 0.5131; neighbours 4 N at 2.09–2.15 Å, 2 O at 2.21–2.25 Å
Sn ×1 at 0.7300 0.4730 0.2628; neighbours 4 N at 2.08–2.18 Å, 2 O at 2.23–2.31 Å
Sn ×1 at 0.4995 0.0012 0.9983; neighbours 4 N at 2.12–2.18 Å, 2 O at 2.15 Å
Sn ×1 at 0.7678 0.0235 0.7357; neighbours 5 N at 2.09–2.20 Å, 1 O at 2.47 Å
Sn ×1 at 0.0397 0.7572 0.7823; neighbours 4 N at 2.06–2.15 Å, 2 O at 2.27 Å
Sn ×1 at 0.7360 0.2773 0.5264; neighbours 5 N at 2.08–2.21 Å, 1 O at 2.42 Å
Sn ×1 at 0.7541 0.7881 0.0362; neighbours 4 N at 2.05–2.23 Å, 2 O at 2.12–2.25 Å
Sn ×1 at 0.4657 0.2534 0.7124; neighbours 5 N at 2.12–2.24 Å, 1 O at 2.13 Å
N ×1 at 0.9762 0.5073 0.2398; neighbours 4 Sn at 2.11–2.17 Å
N ×1 at 0.2665 0.7608 0.7280; neighbours 4 Sn at 2.08–2.18 Å
N ×1 at 0.5191 0.7555 0.5236; neighbours 4 Sn at 2.10–2.15 Å
N ×1 at 0.7607 0.7178 0.2574; neighbours 4 Sn at 2.08–2.24 Å
N ×1 at 0.2687 0.0025 0.0415; neighbours 4 Sn at 2.10–2.19 Å
N ×1 at 0.0025 0.0412 0.2661; neighbours 4 Sn at 2.08–2.18 Å
N ×1 at 0.9873 0.9594 0.7292; neighbours 4 Sn at 2.11–2.18 Å
N ×1 at 0.2313 0.2760 0.7385; neighbours 4 Sn at 2.07–2.20 Å
N ×1 at 0.4589 0.2369 0.4569; neighbours 4 Sn at 2.06–2.16 Å
N ×1 at 0.5510 0.5513 0.7818; neighbours 4 Sn at 2.05–2.24 Å
N ×1 at 0.7834 0.5464 0.5473; neighbours 4 Sn at 2.06–2.18 Å
N ×1 at 0.7267 0.9965 0.9502; neighbours 4 Sn at 2.09–2.23 Å
N ×1 at 0.7253 0.2274 0.2666; neighbours 4 Sn at 2.12–2.16 Å
N ×1 at 0.2365 0.9578 0.4998; neighbours 4 Sn at 2.06–2.23 Å
N ×1 at 0.7595 0.0388 0.4882; neighbours 4 Sn at 2.08–2.18 Å
N ×1 at 0.7323 0.2709 0.7773; neighbours 4 Sn at 2.09–2.21 Å
O ×1 at 0.9586 0.7226 0.9959; neighbours 4 Sn at 2.11–2.27 Å
O ×1 at 0.4920 0.7712 0.0450; neighbours 4 Sn at 2.08–2.25 Å
O ×1 at 0.0637 0.2886 0.0220; neighbours 4 Sn at 2.05–2.47 Å
O ×1 at 0.2714 0.7293 0.2059; neighbours 4 Sn at 2.09–2.42 Å
O ×1 at 0.4508 0.4462 0.2204; neighbours 4 Sn at 2.09–2.34 Å
O ×1 at 0.2235 0.4399 0.4623; neighbours 4 Sn at 2.13–2.33 Å
O ×1 at 0.5054 0.2340 0.9589; neighbours 4 Sn at 2.13–2.31 Å
O ×1 at 0.0522 0.5026 0.7877; neighbours 4 Sn at 2.09–2.42 Å
Volume 63.1 Å³ per formula unit, formation energy -0.464 eV/atom

### Sm2EuSe4
Space group I-42d (No. 122), 28 atoms in the conventional cell
Cell: a = 8.851 Å, c = 8.810 Å
Sm ×8 at 0.2500 0.3726 0.3750; neighbours 8 Se at 2.91–3.16 Å
Eu ×4 at 0.0000 0.0000 0.5000; neighbours 8 Se at 3.01–3.18 Å
Se ×16 at 0.6731 0.5757 0.6923; neighbours 4 Sm at 2.91–3.16 Å, 2 Eu at 3.01–3.18 Å
Volume 172.5 Å³ per formula unit, formation energy -2.234 eV/atom
Same arrangement of atoms: CaSm2S4, SrPr2Se4, PbNd2Se4, CaNd2S4

### FeCoGe
Space group P-3m1 (No. 164), 6 atoms in the conventional cell
Cell: a = 4.023 Å, c = 5.030 Å
Fe ×2 at 0.3333 0.6667 0.8159; neighbours 5 Ge at 2.40–2.57 Å, 6 Co at 2.50–2.81 Å, 3 Fe at 2.97 Å
Co ×1 at 0.0000 0.0000 0.0000; neighbours 6 Fe at 2.50 Å, 2 Co at 2.52 Å, 6 Ge at 2.78 Å
Co ×1 at 0.0000 0.0000 0.5000; neighbours 2 Co at 2.52 Å, 6 Ge at 2.52 Å, 6 Fe at 2.81 Å
Ge ×2 at 0.3333 0.6667 0.3048; neighbours 5 Fe at 2.40–2.57 Å, 6 Co at 2.52–2.78 Å
Volume 35.3 Å³ per formula unit, formation energy -0.017 eV/atom
Same arrangement of atoms: MnFeGe

### Pt5SiSb
Space group P4/mmm (No. 123), 7 atoms in the conventional cell
Cell: a = 3.942 Å, c = 7.090 Å
Si ×1 at 0.0000 0.0000 0.5000; neighbours 8 Pt at 2.44 Å
Sb ×1 at 0.5000 0.5000 0.0000; neighbours 12 Pt at 2.79–2.89 Å
Pt ×4 at 0.0000 0.5000 0.2980; neighbours 2 Si at 2.44 Å, 7 Pt at 2.79–2.89 Å, 2 Sb at 2.89 Å
Pt ×1 at 0.0000 0.0000 0.0000; neighbours 4 Sb at 2.79 Å, 8 Pt at 2.89 Å
Volume 110.2 Å³ per formula unit, formation energy -0.386 eV/atom
Same arrangement of atoms: Pd5AgP, Pd5SnP, MgPt5As, Pt5InSi


Li5GaO4
Space group Pbca (No. 61), 80 atoms in the conventional cell
Cell: a = 9.025 Å, b = 9.112 Å, c = 9.095 Å
Li ×8 at 0.8972 0.6570 0.3815; neighbours 4 O at 1.89–2.04 Å
Li ×8 at 0.8955 0.3540 0.1276; neighbours 4 O at 1.92–2.04 Å
Li ×8 at 0.8606 0.3943 0.3887; neighbours 4 O at 1.89–2.05 Å
Li ×8 at 0.8355 0.8794 0.6067; neighbours 4 O at 1.90–2.17 Å
Li ×8 at 0.8728 0.8786 0.1452; neighbours 4 O at 1.95–1.98 Å
Ga ×8 at 0.8825 0.1179 0.3552; neighbours 4 O at 1.83–1.87 Å
O ×8 at 0.7618 0.2451 0.2509; neighbours 1 Ga at 1.85 Å, 5 Li at 1.92–2.05 Å
O ×8 at 0.7555 0.0337 0.4914; neighbours 1 Ga at 1.85 Å, 5 Li at 1.89–2.04 Å
O ×8 at 0.0004 0.2437 0.4677; neighbours 1 Ga at 1.87 Å, 5 Li at 1.89–2.00 Å
O ×8 at 0.0124 0.4950 0.7498; neighbours 1 Ga at 1.83 Å, 5 Li at 1.95–2.17 Å
Volume 93.5 Å³ per formula unit, formation energy -2.211 eV/atom

U3Cl
Space group Pm-3m (No. 221), 4 atoms in the conventional cell
Cell: a = 4.268 Å
U ×3 at 0.5000 0.0000 0.0000; neighbours 4 Cl at 3.02 Å
Cl ×1 at 0.5000 0.5000 0.5000; neighbours 12 U at 3.02 Å
Volume 77.8 Å³ per formula unit, formation energy 0.131 eV/atom

CuIn2Te3Br
Space group Cm (No. 8), 14 atoms in the conventional cell
Cell: a = 14.084 Å, b = 4.355 Å, c = 7.460 Å, β = 99.81 °
In ×2 at 0.5432 0.5000 0.9689; neighbours 4 Te at 2.75–2.82 Å
In ×2 at 0.7834 0.5000 0.7029; neighbours 1 Br at 2.56 Å, 3 Te at 2.76–2.80 Å
Cu ×2 at 0.5302 0.0000 0.4506; neighbours 1 Br at 2.51 Å, 3 Te at 2.56 Å
Te ×2 at 0.6157 0.0000 0.1738; neighbours 1 Cu at 2.56 Å, 2 In at 2.75 Å
Te ×2 at 0.5850 0.5000 0.6187; neighbours 2 Cu at 2.56 Å, 2 In at 2.76–2.77 Å
Te ×2 at 0.8409 0.0000 0.9313; neighbours 3 In at 2.80–2.82 Å
Br ×2 at 0.8494 0.5000 0.4037; neighbours 1 Cu at 2.51 Å, 1 In at 2.56 Å
Volume 225.4 Å³ per formula unit, formation energy -0.470 eV/atom

BaBi2O5
Space group P4/mmm (No. 123), 8 atoms in the conventional cell
Cell: a = 4.162 Å, c = 9.035 Å
Ba ×1 at 0.0000 0.0000 0.5000; neighbours 8 O at 2.73 Å
Bi ×2 at 0.5000 0.5000 0.2259; neighbours 5 O at 2.04–2.20 Å
O ×4 at 0.0000 0.5000 0.3039; neighbours 2 Bi at 2.20 Å, 2 Ba at 2.73 Å
O ×1 at 0.5000 0.5000 0.0000; neighbours 2 Bi at 2.04 Å
Volume 156.5 Å³ per formula unit, formation energy -1.416 eV/atom

LaAuSb2
Space group P4/nmm (No. 129), 8 atoms in the conventional cell, origin choice 2
Cell: a = 5.710 Å, c = 6.376 Å
La ×2 at 0.7500 0.7500 0.3013; neighbours 10 Sb at 3.12–4.10 Å, 4 Au at 3.44 Å, 4 La at 4.77 Å
Sb ×2 at 0.7500 0.7500 0.8102; neighbours 4 Au at 3.10 Å, 6 La at 3.13–4.10 Å
Sb ×2 at 0.7500 0.2500 0.5000; neighbours 4 La at 3.12 Å, 2 Au at 3.19 Å
Au ×2 at 0.7500 0.2500 0.0000; neighbours 6 Sb at 3.10–3.19 Å, 4 La at 3.44 Å
Volume 103.9 Å³ per formula unit, formation energy -0.505 eV/atom

KMgMn2Mo2O10
Space group P1 (No. 1), 16 atoms in the conventional cell
Cell: a = 6.029 Å, b = 6.082 Å, c = 7.661 Å, α = 107.08 °, β = 98.16 °, γ = 115.61 °
K ×1 at 0.4918 0.0188 0.5226; neighbours 8 O at 2.62–2.93 Å
Mg ×1 at 0.5561 0.6078 0.1572; neighbours 5 O at 1.91–2.26 Å
Mn ×1 at 0.5038 0.9989 0.0065; neighbours 6 O at 1.83–2.42 Å
Mn ×1 at 0.9906 0.4805 0.9869; neighbours 6 O at 2.01–2.54 Å
Mo ×1 at 0.9106 0.8146 0.7098; neighbours 4 O at 1.75–1.80 Å
Mo ×1 at 0.0966 0.1973 0.2996; neighbours 4 O at 1.70–1.83 Å
O ×1 at 0.3436 0.6444 0.9554; neighbours 2 Mn at 1.83–2.01 Å, 1 Mg at 1.99 Å
O ×1 at 0.6797 0.3658 0.0811; neighbours 2 Mn at 1.86–2.02 Å, 1 Mg at 1.91 Å
O ×1 at 0.7801 0.7418 0.4670; neighbours 1 Mo at 1.75 Å, 1 Mg at 2.26 Å, 1 K at 2.89 Å
O ×1 at 0.2207 0.2885 0.5396; neighbours 1 Mo at 1.70 Å, 1 K at 2.76 Å
O ×1 at 0.7438 0.0214 0.2343; neighbours 1 Mo at 1.83 Å, 1 Mn at 2.03 Å, 1 Mg at 2.11 Å, 1 K at 2.85 Å
O ×1 at 0.7916 0.5230 0.7507; neighbours 1 Mo at 1.75 Å, 1 Mn at 2.17 Å, 1 K at 2.62 Å
O ×1 at 0.2527 0.9555 0.7803; neighbours 1 Mo at 1.78 Å, 1 Mn at 2.00 Å, 1 K at 2.63 Å
O ×1 at 0.2365 0.4881 0.2489; neighbours 1 Mo at 1.79 Å, 1 Mg at 2.05 Å, 1 Mn at 2.30 Å, 1 K at 2.83 Å
O ×1 at 0.8209 0.0361 0.8532; neighbours 1 Mo at 1.80 Å, 2 Mn at 2.26–2.35 Å, 1 K at 2.93 Å
O ×1 at 0.1954 0.9762 0.1802; neighbours 1 Mo at 1.77 Å, 2 Mn at 2.42–2.54 Å, 1 K at 2.83 Å
Volume 230.1 Å³ per formula unit, formation energy -2.153 eV/atom